# Relaxed crystal structures (calculated, machine-learned potential, ±3 kJ/mol per atom)

### Li6MnFe2O6
Space group P-1 (No. 2), 15 atoms in the conventional cell
Cell: a = 3.104 Å, b = 6.097 Å, c = 7.489 Å, α = 103.62 °, β = 93.05 °, γ = 104.35 °
Li ×2 at 0.6814 0.8571 0.4866; neighbours 4 O at 1.92–2.00 Å
Li ×2 at 0.6458 0.8125 0.1755; neighbours 4 O at 1.91–2.00 Å
Li ×2 at 0.9936 0.5229 0.1539; neighbours 4 O at 1.90–2.02 Å
Mn ×1 at 0.0000 0.5000 0.5000; neighbours 6 O at 2.15–2.27 Å
Fe ×2 at 0.6713 0.8313 0.8327; neighbours 6 O at 2.04–2.29 Å
O ×2 at 0.2226 0.8879 0.6454; neighbours 4 Li at 1.92–2.00 Å, 2 Fe at 2.07–2.28 Å, 1 Mn at 2.27 Å
O ×2 at 0.5263 0.5587 0.3080; neighbours 4 Li at 1.90–2.00 Å, 2 Mn at 2.15–2.25 Å, 1 Fe at 2.27 Å
O ×2 at 0.8863 0.2207 0.9805; neighbours 4 Li at 1.91–2.02 Å, 3 Fe at 2.04–2.29 Å
Volume 132.5 Å³ per formula unit, formation energy -2726 kJ/mol

---

### Li2Mn2FeO6
Space group Aea2 (No. 41), 44 atoms in the conventional cell
Cell: a = 10.030 Å, b = 5.117 Å, c = 8.634 Å
Li ×8 at 0.2503 0.1158 0.2473; neighbours 4 O at 1.95–2.19 Å
Mn ×4 at 0.0000 0.0000 0.1663; neighbours 6 O at 1.89–1.95 Å, 1 Mn at 2.82 Å
Mn ×4 at 0.5000 0.0000 0.3401; neighbours 6 O at 1.90–2.18 Å, 1 Mn at 2.82 Å
Fe ×4 at 0.5000 0.0000 0.9969; neighbours 6 O at 2.01–2.05 Å
O ×8 at 0.0981 0.3420 0.5040; neighbours 2 Mn at 1.89 Å, 1 Fe at 2.01 Å
O ×8 at 0.6007 0.1735 0.1757; neighbours 2 Li at 1.95–2.19 Å, 2 Mn at 1.95 Å, 1 Fe at 2.05 Å
O ×8 at 0.3874 0.8620 0.8211; neighbours 2 Mn at 1.89–2.18 Å, 2 Li at 1.97–2.00 Å, 1 Fe at 2.02 Å
Volume 110.8 Å³ per formula unit, formation energy -2082 kJ/mol

---

### Li5Mn2Fe3O10
Space group P-1 (No. 2), 20 atoms in the conventional cell
Cell: a = 5.013 Å, b = 5.183 Å, c = 7.701 Å, α = 106.17 °, β = 102.69 °, γ = 102.01 °
Li ×1 at 0.5000 0.5000 0.5000; neighbours 6 O at 2.02–2.23 Å
Li ×2 at 0.2107 0.9236 0.4183; neighbours 6 O at 2.03–2.43 Å
Li ×2 at 0.3788 0.2779 0.7639; neighbours 6 O at 1.95–2.42 Å
Mn ×2 at 0.0937 0.6965 0.6873; neighbours 6 O at 1.85–2.35 Å
Fe ×1 at 0.0000 0.5000 0.0000; neighbours 6 O at 2.00–2.02 Å
Fe ×2 at 0.6915 0.8913 0.8887; neighbours 6 O at 1.93–2.13 Å
O ×2 at 0.0482 0.1239 0.8670; neighbours 3 Fe at 2.01–2.07 Å, 2 Li at 2.10–2.21 Å, 1 Mn at 2.35 Å
O ×2 at 0.3304 0.7183 0.9393; neighbours 1 Mn at 2.00 Å, 3 Fe at 2.02–2.13 Å, 2 Li at 2.40–2.42 Å
O ×2 at 0.1349 0.3008 0.5360; neighbours 2 Mn at 1.85–2.13 Å, 4 Li at 1.95–2.06 Å
O ×2 at 0.2355 0.4692 0.2360; neighbours 1 Mn at 1.98 Å, 2 Fe at 2.00 Å, 3 Li at 2.10–2.43 Å
O ×2 at 0.4407 0.9019 0.6627; neighbours 1 Mn at 1.92 Å, 1 Fe at 1.93 Å, 4 Li at 2.00–2.23 Å
Volume 179.6 Å³ per formula unit, formation energy -3926 kJ/mol